Polymorphs of U2MoO8 (calculated, from a machine-learned potential, ±7 kJ/mol)

A) P2_1/c, 160.5 Å³ per formula unit, energy above the lowest 0.0 kJ/mol; a = 4.120 Å, b = 23.209 Å, c = 6.713 Å, β = 90.3 °
   U: 7 O at 2.06–2.68 Å
   Mo: 6 O at 1.71–2.42 Å
   O: 0 to 3 U at 2.06–2.68 Å, 0 to 2 Mo at 1.71–2.42 Å
B) P1, 160.5 Å³ per formula unit, energy above the lowest 2.0 kJ/mol; a = 4.119 Å, b = 6.715 Å, c = 23.217 Å, α = 89.9 °, β = 89.9 °, γ = 89.9 °
   U: 7 O at 2.06–2.68 Å
   Mo: 6 O at 1.71–2.41 Å
   O: 0 to 3 U at 2.06–2.68 Å, 0 to 2 Mo at 1.71–2.41 Å

---

Crystal structures (±1.2 kcal/mol per atom)

### U2MoO8
Space group P2_1/c (No. 14), 44 atoms in the conventional cell
Cell: a = 4.120 Å, b = 23.209 Å, c = 6.713 Å, β = 90.28 °
U ×4 at 0.4960 0.8780 0.8010; neighbours 7 O at 2.06–2.46 Å
U ×4 at 0.5045 0.2858 0.1658; neighbours 7 O at 2.06–2.68 Å
Mo ×4 at 0.4091 0.4528 0.1711; neighbours 6 O at 1.71–2.42 Å
O ×4 at 0.4945 0.7067 0.1593; neighbours 3 U at 2.18 Å
O ×4 at 0.4891 0.4392 0.4251; neighbours 1 Mo at 1.76 Å, 1 U at 2.32 Å
O ×4 at 0.9951 0.4535 0.1600; neighbours 2 Mo at 1.71–2.42 Å
O ×4 at 0.5042 0.1856 0.9675; neighbours 3 U at 2.13–2.68 Å
O ×4 at 0.0046 0.2144 0.6595; neighbours 2 U at 2.06 Å
O ×4 at 0.4978 0.3797 0.0656; neighbours 1 Mo at 1.87 Å, 2 U at 2.28–2.46 Å
O ×4 at 0.0036 0.1192 0.2021; neighbours 2 U at 2.06 Å
O ×4 at 0.5070 0.9680 0.6460; neighbours 2 Mo at 1.89–2.19 Å, 1 U at 2.34 Å
Volume 160.5 Å³ per formula unit, formation energy -748 kcal/mol

---

### Ni3VSb2P6O24
Space group R3 (No. 146), 108 atoms in the conventional cell
Cell: a = 8.503 Å, c = 21.500 Å
V ×3 at 0.0000 0.0000 0.8576; neighbours 6 O at 1.80–1.89 Å
Ni ×3 at 0.6667 0.3333 0.6867; neighbours 6 O at 2.04–2.16 Å
Ni ×3 at 0.3333 0.6667 0.8206; neighbours 6 O at 1.90–2.13 Å
Ni ×3 at 0.6667 0.3333 0.9808; neighbours 6 O at 1.96–2.06 Å
Sb ×3 at 0.3333 0.6667 0.6872; neighbours 3 O at 2.01 Å
Sb ×3 at 0.6667 0.3333 0.8382; neighbours 6 O at 2.17–2.25 Å
P ×9 at 0.2890 0.0038 0.7501; neighbours 4 O at 1.48–1.58 Å
P ×9 at 0.3370 0.3747 0.9138; neighbours 4 O at 1.49–1.59 Å
O ×9 at 0.7997 0.7920 0.6896; neighbours 1 P at 1.48 Å, 1 Ni at 1.96 Å
O ×9 at 0.3096 0.8290 0.7501; neighbours 1 P at 1.58 Å, 1 Sb at 2.01 Å, 1 Ni at 2.13 Å
O ×9 at 0.1785 0.9930 0.8074; neighbours 1 P at 1.52 Å, 1 V at 1.89 Å
O ×9 at 0.4815 0.1698 0.7597; neighbours 1 P at 1.55 Å, 1 Ni at 2.16 Å, 1 Sb at 2.25 Å
O ×9 at 0.3689 0.4821 0.8559; neighbours 1 P at 1.49 Å, 1 Ni at 1.90 Å
O ×9 at 0.1619 0.1798 0.9068; neighbours 1 P at 1.59 Å, 1 V at 1.80 Å
O ×9 at 0.4899 0.3227 0.9132; neighbours 1 P at 1.57 Å, 1 Ni at 2.06 Å, 1 Sb at 2.17 Å
O ×9 at 0.1344 0.6876 0.9742; neighbours 1 P at 1.49 Å, 1 Ni at 2.04 Å
Volume 448.7 Å³ per formula unit, formation energy -1688 kcal/mol

---

### TbGa3
Space group Pm-3m (No. 221), 4 atoms in the conventional cell
Cell: a = 4.223 Å
Tb ×1 at 0.5000 0.5000 0.5000; neighbours 12 Ga at 2.99 Å, 6 Tb at 4.22 Å
Ga ×3 at 0.5000 0.0000 0.0000; neighbours 4 Tb at 2.99 Å, 8 Ga at 2.99 Å
Volume 75.3 Å³ per formula unit, formation energy -57 kcal/mol
Same arrangement of atoms: LuPd3, UMn3, TiCo3, EuPd3